Relaxed crystal structures (computed, from a machine-learned potential, ±1.2 kcal/mol per atom)

Na3TlH24Cl6O12
Space group P1 (No. 1), 46 atoms in the conventional cell
Cell: a = 7.811 Å, b = 8.777 Å, c = 8.934 Å, α = 68.96 °, β = 75.92 °, γ = 76.64 °
Na ×1; neighbours 4 O at 2.29–2.40 Å
Na ×1; neighbours 6 O at 2.34–2.50 Å
Na ×1; neighbours 7 O at 2.36–2.67 Å
Tl ×1; neighbours 6 Cl at 2.50–2.63 Å
H ×1
H ×1
H ×1
H ×1
H ×1; neighbours 1 O at 0.97 Å
H ×1; neighbours 1 O at 0.97 Å
H ×1; neighbours 1 O at 0.97 Å
H ×1; neighbours 1 O at 0.97 Å
H ×1; neighbours 1 O at 0.98 Å
H ×1; neighbours 1 O at 0.97 Å
H ×1; neighbours 1 O at 0.96 Å
H ×1; neighbours 1 O at 0.97 Å
H ×1; neighbours 1 O at 0.97 Å
H ×1; neighbours 1 O at 0.97 Å
H ×1; neighbours 1 O at 0.97 Å
H ×1; neighbours 1 O at 0.97 Å
H ×1; neighbours 1 O at 0.97 Å
H ×1; neighbours 1 O at 0.96 Å
H ×1; neighbours 1 O at 0.97 Å
H ×1; neighbours 1 O at 0.97 Å
H ×1; neighbours 1 O at 0.98 Å
H ×1; neighbours 1 O at 0.97 Å
H ×1; neighbours 1 O at 0.97 Å
H ×1; neighbours 1 O at 0.98 Å
Cl ×1; neighbours 1 Tl at 2.52 Å
Cl ×1; neighbours 1 Tl at 2.61 Å
Cl ×1; neighbours 1 Tl at 2.63 Å
Cl ×1; neighbours 1 Tl at 2.61 Å
Cl ×1; neighbours 1 Tl at 2.50 Å
Cl ×1; neighbours 1 Tl at 2.56 Å
O ×1; neighbours 2 H at 0.97 Å, 2 Na at 2.40–2.50 Å
O ×1; neighbours 2 H at 0.97 Å, 1 Na at 2.30 Å
O ×1; neighbours 2 H at 0.97 Å, 2 Na at 2.29–2.45 Å
O ×1; neighbours 2 H at 0.97 Å, 2 Na at 2.31–2.43 Å
O ×1; neighbours 2 H at 0.97 Å, 2 Na at 2.42 Å
O ×1; neighbours 2 H at 0.96 Å, 2 Na at 2.44–2.46 Å
O ×1; neighbours 2 H at 0.97 Å, 1 Na at 2.36 Å
O ×1; neighbours 2 H at 0.96 Å, 2 Na at 2.34–2.41 Å
O ×1; neighbours 1 H at 0.97 Å, 1 O at 1.45 Å, 1 Na at 2.67 Å
O ×1; neighbours 1 H at 0.98 Å, 1 O at 1.45 Å, 1 Na at 2.45 Å
O ×1; neighbours 1 H at 0.98 Å, 1 O at 1.45 Å, 1 Na at 2.42 Å
O ×1; neighbours 1 H at 0.97 Å, 1 O at 1.45 Å
Volume 547.5 Å³ per formula unit, formation energy -1092 kcal/mol

Na2ZnH3Cl4
Space group P1 (No. 1), 10 atoms in the conventional cell
Cell: a = 6.367 Å, b = 6.380 Å, c = 6.610 Å, α = 102.78 °, β = 113.64 °, γ = 109.96 °
Na ×1; neighbours 4 Cl at 2.67–2.77 Å
Na ×1; neighbours 2 H at 2.39–2.41 Å, 4 Cl at 2.69–2.89 Å
Zn ×1; neighbours 4 Cl at 2.25–2.30 Å
H ×1
H ×1; neighbours 1 Na at 2.39 Å
H ×1; neighbours 1 Na at 2.41 Å
Cl ×1; neighbours 1 Zn at 2.28 Å, 2 Na at 2.69–2.75 Å
Cl ×1; neighbours 1 Zn at 2.27 Å, 2 Na at 2.69 Å
Cl ×1; neighbours 1 Zn at 2.25 Å, 2 Na at 2.74–2.77 Å
Cl ×1; neighbours 1 Zn at 2.30 Å, 2 Na at 2.67–2.89 Å
Volume 210.3 Å³ per formula unit, formation energy -232 kcal/mol

NdH12Cl3O6
Space group P2/c (No. 13), 44 atoms in the conventional cell
Cell: a = 7.942 Å, b = 6.540 Å, c = 12.118 Å, β = 127.38 °
Nd ×2; neighbours 6 O at 2.44–2.46 Å, 2 Cl at 2.81 Å
H ×4; neighbours 1 O at 0.97 Å
H ×4; neighbours 1 O at 0.98 Å
H ×4; neighbours 1 O at 0.97 Å
H ×4; neighbours 1 O at 0.97 Å
H ×4; neighbours 1 O at 0.97 Å
H ×4; neighbours 1 O at 0.98 Å
Cl ×4; neighbours 1 Nd at 2.81 Å
Cl ×2
O ×4; neighbours 2 H at 0.97 Å, 1 Nd at 2.44 Å
O ×4; neighbours 2 H at 0.97 Å, 1 Nd at 2.45 Å
O ×4; neighbours 2 H at 0.97 Å, 1 Nd at 2.46 Å
Volume 250.1 Å³ per formula unit, formation energy -725 kcal/mol

NiH6Cl2
Space group C2/m (No. 12), 18 atoms in the conventional cell
Cell: a = 11.373 Å, b = 3.404 Å, c = 7.918 Å, β = 130.07 °
Ni ×2; neighbours 4 Cl at 2.34 Å
H ×4
H ×4
H ×4
Cl ×4; neighbours 2 Ni at 2.34 Å
Volume 117.3 Å³ per formula unit, formation energy -62 kcal/mol